## Crystal structures (computed, from a machine-learned potential, ±0.05 eV per atom)

### NO
Space group Pnma (No. 62), 8 atoms in the conventional cell
Cell: a = 6.239 Å, b = 5.614 Å, c = 4.313 Å
N ×4 at 0.3486 0.2500 0.4073
O ×4 at 0.9418 0.2500 0.8629
Volume 37.8 Å³ per formula unit, formation energy 0.89 eV per formula unit

---

### BaMg14Al
Space group P-6m2 (No. 187), 16 atoms in the conventional cell
Cell: a = 6.568 Å, c = 10.485 Å
Ba ×1 at 0.6667 0.3333 0.5000
Mg ×3 at 0.6556 0.8278 0.0000
Mg ×3 at 0.6832 0.8416 0.5000
Mg ×6 at 0.8350 0.1650 0.2305
Mg ×2 at 0.3333 0.6667 0.2609
Al ×1 at 0.6667 0.3333 0.0000
Volume 391.7 Å³ per formula unit, formation energy 1.24 eV per formula unit
Same arrangement of atoms: Mg14LaSi

---

### Ba4CaMn2MoO12
Space group R3m (No. 160), 60 atoms in the conventional cell
Cell: a = 5.814 Å, c = 28.926 Å
Ba ×3 at 0.3333 0.6667 0.2960
Ba ×3 at 0.3333 0.6667 0.0333
Ba ×3 at 0.6667 0.3333 0.1279
Ba ×3 at 0.0000 0.0000 0.2233
Ca ×3 at 0.3333 0.6667 0.1703
Mn ×3 at 0.6667 0.3333 0.3306
Mn ×3 at 0.6667 0.3333 0.2441
Mo ×3 at 0.0000 0.0000 0.0887
O ×9 at 0.3702 0.1851 0.2918
O ×9 at 0.2938 0.1469 0.0407
O ×9 at 0.6834 0.8417 0.1188
O ×9 at 0.9702 0.4851 0.2106
Volume 282.3 Å³ per formula unit, formation energy -54.92 eV per formula unit

## Crystal structures (±5 kJ/mol per atom)

CrTi5P6O24
Space group R3 (No. 146), 108 atoms in the conventional cell
Cell: a = 8.649 Å, c = 19.808 Å
Ti ×3 at 0.6667 0.3333 0.3378
Ti ×3 at 0.6667 0.3333 0.8346
Ti ×3 at 0.6667 0.3333 0.4730
Ti ×3 at 0.6667 0.3333 0.6913
Ti ×3 at 0.6667 0.3333 0.9724
Cr ×3 at 0.6667 0.3333 0.1931
P ×9 at 0.2918 0.0037 0.7504
P ×9 at 0.3271 0.3675 0.9162
O ×9 at 0.4625 0.3273 0.6463
O ×9 at 0.3189 0.8392 0.7391
O ×9 at 0.1881 0.9916 0.8125
O ×9 at 0.4830 0.1650 0.7623
O ×9 at 0.3146 0.4598 0.8540
O ×9 at 0.1651 0.1765 0.9280
O ×9 at 0.4921 0.3429 0.9040
O ×9 at 0.4773 0.1280 0.0197
Volume 427.7 Å³ per formula unit, formation energy -9580 kJ/mol

VRh2Sn
Space group I4/mmm (No. 139), 8 atoms in the conventional cell
Cell: a = 4.029 Å, c = 7.335 Å
V ×2 at 0.0000 0.0000 0.5000
Sn ×2 at 0.0000 0.0000 0.0000
Rh ×4 at 0.0000 0.5000 0.2500
Volume 59.5 Å³ per formula unit, formation energy -189 kJ/mol

Mg5Ga2
Space group Ibam (No. 72), 28 atoms in the conventional cell
Cell: a = 6.985 Å, b = 13.625 Å, c = 5.984 Å
Mg ×8 at 0.6535 0.9167 0.5000
Mg ×4 at 0.0000 0.0000 0.7500
Mg ×8 at 0.0000 0.7670 0.7500
Ga ×8 at 0.2634 0.8775 0.5000
Volume 142.4 Å³ per formula unit, formation energy -90 kJ/mol